# Crystal structure (computed, ±3 kJ/mol per atom)

Co3B2O6
Space group Pnnm (No. 58), 22 atoms in the conventional cell
Cell: a = 4.509 Å, b = 5.435 Å, c = 8.412 Å
Co ×4 at 0.5000 0.0000 0.3131; neighbours 6 O at 2.05–2.16 Å
Co ×2 at 0.5000 0.5000 0.5000; neighbours 6 O at 2.07–2.12 Å
B ×4 at 0.9579 0.2441 0.5000; neighbours 3 O at 1.37–1.39 Å
O ×4 at 0.7480 0.8200 0.5000; neighbours 1 B at 1.37 Å, 3 Co at 2.07–2.16 Å
O ×8 at 0.3015 0.2071 0.1387; neighbours 1 B at 1.39 Å, 3 Co at 2.05–2.13 Å
Volume 103.1 Å³ per formula unit, formation energy -2066 kJ/mol

# Crystal structures (±1.2 kcal/mol per atom)

### C2H7BrN4S
Space group P-1 (No. 2), 30 atoms in the conventional cell
Cell: a = 4.731 Å, b = 7.664 Å, c = 9.359 Å, α = 93.57 °, β = 91.46 °, γ = 103.52 °
H ×2 at 0.9395 0.1043 0.3226; neighbours 1 N at 1.02 Å
H ×2 at 0.2915 0.5091 0.6134; neighbours 1 N at 1.02 Å
H ×2 at 0.2295 0.9412 0.2895; neighbours 1 N at 1.01 Å
H ×2 at 0.1802 0.4750 0.1083; neighbours 1 N at 1.01 Å
H ×2 at 0.5690 0.0560 0.8643; neighbours 1 N at 1.02 Å
H ×2 at 0.6791 0.2703 0.4316; neighbours 1 N at 1.01 Å
H ×2 at 0.0229 0.3947 0.7942; neighbours 1 N at 1.01 Å
C ×2 at 0.2176 0.1434 0.1588; neighbours 2 N at 1.32–1.38 Å, 1 S at 1.68 Å
C ×2 at 0.0572 0.6454 0.7339; neighbours 3 N at 1.32–1.36 Å
S ×2 at 0.3355 0.2440 0.0096; neighbours 1 C at 1.68 Å
Br ×2 at 0.2747 0.2003 0.6048
N ×2 at 0.0499 0.4918 0.1899; neighbours 2 H at 1.01 Å, 1 C at 1.32 Å
N ×2 at 0.2454 0.6312 0.6346; neighbours 2 H at 1.01 Å, 1 C at 1.32 Å
N ×2 at 0.0196 0.1944 0.2489; neighbours 1 H at 1.02 Å, 2 C at 1.36–1.38 Å
N ×2 at 0.6956 0.9979 0.7998; neighbours 2 H at 1.01 Å, 1 C at 1.32 Å
Volume 164.5 Å³ per formula unit, formation energy -82 kcal/mol

### Li2PrGa
Space group Fm-3m (No. 225), 16 atoms in the conventional cell
Cell: a = 6.727 Å
Li ×8 at 0.2500 0.2500 0.7500; neighbours 4 Pr at 2.91 Å, 4 Ga at 2.91 Å
Pr ×4 at 0.0000 0.0000 0.5000; neighbours 8 Li at 2.91 Å, 6 Ga at 3.36 Å, 12 Pr at 4.76 Å
Ga ×4 at 0.0000 0.0000 0.0000; neighbours 8 Li at 2.91 Å, 6 Pr at 3.36 Å
Volume 76.1 Å³ per formula unit, formation energy -28 kcal/mol

### Na6Cr2B4PO16
Space group C2 (No. 5), 116 atoms in the conventional cell
Cell: a = 13.685 Å, b = 13.811 Å, c = 9.621 Å, β = 134.63 °
Na ×4 at 0.2093 0.7505 0.9199; neighbours 6 O at 2.34–2.52 Å
Na ×2 at 0.0000 0.5426 0.5000; neighbours 6 O at 2.36–2.49 Å
Na ×4 at 0.2114 0.7516 0.5020; neighbours 6 O at 2.35–2.53 Å
Na ×4 at 0.7240 0.5027 0.4355; neighbours 6 O at 2.35–2.56 Å
Na ×2 at 0.0000 0.7765 0.0000; neighbours 6 O at 2.31–2.46 Å
Na ×2 at 0.0000 0.9601 0.5000; neighbours 6 O at 2.35–2.48 Å
Na ×4 at 0.7250 0.5032 0.0144; neighbours 6 O at 2.32–2.59 Å
Na ×2 at 0.0000 0.2168 0.0000; neighbours 6 O at 2.38–2.44 Å
Cr ×4 at 0.0004 0.3745 0.2507; neighbours 6 O at 1.86–1.91 Å
Cr ×4 at 0.2510 0.6240 0.2507; neighbours 6 O at 1.86–1.92 Å
B ×4 at 0.8281 0.3335 0.3279; neighbours 3 O at 1.36–1.38 Å
B ×4 at 0.0021 0.1634 0.3300; neighbours 3 O at 1.36–1.39 Å
B ×4 at 0.0013 0.5854 0.8292; neighbours 3 O at 1.36–1.39 Å
B ×4 at 0.8282 0.4157 0.8287; neighbours 3 O at 1.36–1.38 Å
P ×2 at 0.0000 0.0078 0.0000; neighbours 4 O at 1.51–1.56 Å
P ×2 at 0.0000 0.7516 0.5000; neighbours 4 O at 1.54 Å
O ×4 at 0.3705 0.5673 0.8727; neighbours 1 P at 1.51 Å, 3 Na at 2.38–2.42 Å
O ×4 at 0.9987 0.9298 0.8814; neighbours 1 P at 1.56 Å, 3 Na at 2.40–2.59 Å
O ×4 at 0.8414 0.3541 0.2031; neighbours 1 B at 1.36 Å, 1 Cr at 1.90 Å, 2 Na at 2.41–2.45 Å
O ×4 at 0.8874 0.3953 0.4832; neighbours 1 B at 1.38 Å, 1 Cr at 1.86 Å, 2 Na at 2.44–2.49 Å
O ×4 at 0.7478 0.2590 0.2927; neighbours 1 B at 1.36 Å, 1 Cr at 1.91 Å, 2 Na at 2.39–2.46 Å
O ×4 at 0.0428 0.2393 0.2900; neighbours 1 B at 1.36 Å, 1 Cr at 1.91 Å, 2 Na at 2.43 Å
O ×4 at 0.8633 0.1447 0.2099; neighbours 1 B at 1.39 Å, 1 Cr at 1.86 Å, 2 Na at 2.47–2.50 Å
O ×4 at 0.0948 0.0988 0.4755; neighbours 1 B at 1.37 Å, 1 Cr at 1.92 Å, 2 Na at 2.42–2.45 Å
O ×4 at 0.8630 0.6046 0.7108; neighbours 1 B at 1.39 Å, 1 Cr at 1.86 Å, 2 Na at 2.35–2.53 Å
O ×4 at 0.0960 0.6476 0.9780; neighbours 1 B at 1.36 Å, 1 Cr at 1.92 Å, 2 Na at 2.31–2.44 Å
O ×4 at 0.0399 0.5099 0.7851; neighbours 1 B at 1.36 Å, 1 Cr at 1.91 Å, 2 Na at 2.32–2.43 Å
O ×4 at 0.7473 0.4897 0.7935; neighbours 1 B at 1.36 Å, 1 Cr at 1.91 Å, 2 Na at 2.36–2.48 Å
O ×4 at 0.8419 0.3959 0.7043; neighbours 1 B at 1.36 Å, 1 Cr at 1.90 Å, 2 Na at 2.37–2.46 Å
O ×4 at 0.8889 0.3547 0.9855; neighbours 1 B at 1.38 Å, 1 Cr at 1.86 Å, 2 Na at 2.38–2.52 Å
O ×4 at 0.9999 0.8164 0.3689; neighbours 1 P at 1.55 Å, 3 Na at 2.35–2.37 Å
O ×4 at 0.8708 0.6868 0.3705; neighbours 1 P at 1.54 Å, 3 Na at 2.34 Å
Volume 323.6 Å³ per formula unit, formation energy -1538 kcal/mol

### Be4NiAl
Space group F-43m (No. 216), 24 atoms in the conventional cell
Cell: a = 6.017 Å
Be ×16 at 0.1239 0.8761 0.8761; neighbours 6 Be at 2.11–2.15 Å, 3 Ni at 2.49 Å, 3 Al at 2.50 Å
Al ×4 at 0.5000 0.5000 0.5000; neighbours 12 Be at 2.50 Å, 4 Ni at 2.61 Å
Ni ×4 at 0.2500 0.7500 0.2500; neighbours 12 Be at 2.49 Å, 4 Al at 2.61 Å
Volume 54.5 Å³ per formula unit, formation energy -40 kcal/mol